## KMg14BO15 polymorphs (calculated, from a machine-learned potential, ±7 meV/atom)

A) P1, 308.2 Å³ per formula unit, energy above the lowest 0 meV/atom
   K: 7 O at 2.22–3.49 Å
   Mg: 4 to 6 O at 1.92–2.43 Å
   B: 4 O at 1.46–1.61 Å
   O: 4 to 6 Mg at 1.92–2.43 Å, 0 to 2 K at 2.22–3.49 Å, 0 to 1 B at 1.46–1.61 Å

B) P1, 311.1 Å³ per formula unit, energy above the lowest 2 meV/atom
   K: 10 O at 2.21–3.55 Å
   Mg: 4 to 6 O at 1.98–2.49 Å
   B: 3 O at 1.40–1.42 Å
   O: 4 to 6 Mg at 1.98–2.49 Å, 0 to 2 K at 2.21–3.55 Å, 0 to 1 B at 1.40–1.42 Å

C) Pm, 310.8 Å³ per formula unit, energy above the lowest 45 meV/atom
   K: 5 O at 2.21–2.64 Å
   Mg: 3 to 6 O at 1.90–2.40 Å
   B: 4 O at 1.47–1.57 Å
   O: 4 to 6 Mg at 1.90–2.40 Å, 0 to 2 K at 2.21–2.64 Å, 0 to 1 B at 1.47–1.57 Å

---

## KBH4 polymorphs

a) Pnma, 58.0 Å³ per formula unit, energy above the lowest 306 meV/atom; a = 7.747 Å, b = 3.393 Å, c = 8.828 Å
   K (0.747, 0.750, 0.760): 15 H at 2.54–3.47 Å, 6 B at 3.01–3.41 Å
   B (0.469, 0.750, 0.460): 2 H at 1.27 Å, 2 B at 1.90 Å, 6 K at 3.01–3.41 Å
   H (0.063, 0.250, 0.558): 5 K at 2.74–3.47 Å
   H (0.348, 0.750, 0.026): 3 K at 2.64 Å
   H (0.008, 0.750, 0.181): 1 B at 1.28 Å, 4 K at 2.59–2.70 Å
   H (0.306, 0.750, 0.448): 1 B at 1.27 Å, 3 K at 2.54–2.61 Å

b) P4_2/nmc, 69.5 Å³ per formula unit, energy above the lowest 0 meV/atom; a = 4.629 Å, c = 6.489 Å; origin choice 2
   K (0.250, 0.750, 0.750): 12 H at 2.73–2.75 Å, 6 B at 3.24–3.27 Å
   B (0.750, 0.250, 0.750): 4 H at 1.22 Å, 6 K at 3.24–3.27 Å
   H (0.034, 0.750, 0.141): 1 B at 1.22 Å, 3 K at 2.73–2.75 Å

c) F-43m, 70.4 Å³ per formula unit, energy above the lowest 6 meV/atom; a = 6.553 Å
   K (0.750, 0.750, 0.750): 12 H at 2.76 Å, 6 B at 3.28 Å
   B (0.750, 0.250, 0.750): 4 H at 1.22 Å, 6 K at 3.28 Å
   H (0.358, 0.858, 0.642): 1 B at 1.22 Å, 3 K at 2.76 Å

---

## Crystal structures (±5 kJ/mol per atom)

K11B62
Space group P2 (No. 3), 73 atoms in the conventional cell
Cell: a = 4.274 Å, b = 4.278 Å, c = 43.365 Å, β = 90.95 °
K ×1 at 0.5000 0.5128 0.0000; neighbours 16 B at 2.76–3.18 Å, 8 K at 4.27–4.91 Å
K ×2 at 0.9453 0.5083 0.1768; neighbours 20 B at 2.71–3.03 Å, 6 K at 3.47–4.28 Å
K ×2 at 0.9213 0.5088 0.0968; neighbours 20 B at 2.82–3.17 Å, 7 K at 3.47–4.91 Å
K ×2 at 0.9592 0.5078 0.2602; neighbours 24 B at 3.05–3.20 Å, 6 K at 3.61–4.28 Å
K ×2 at 0.9908 0.5077 0.4516; neighbours 24 B at 3.11–3.14 Å, 6 K at 4.20–4.28 Å
K ×2 at 0.9746 0.5076 0.3547; neighbours 24 B at 3.11–3.14 Å, 6 K at 4.10–4.28 Å
B ×2 at 0.9816 0.0120 0.9809; neighbours 4 B at 1.65–1.79 Å, 4 K at 3.09–3.18 Å
B ×2 at 0.4212 0.0093 0.0756; neighbours 4 B at 1.63–1.77 Å, 4 K at 3.15–3.17 Å
B ×2 at 0.4383 0.7113 0.1411; neighbours 5 B at 1.72–1.96 Å, 4 K at 2.77–3.03 Å
B ×2 at 0.4452 0.0082 0.1754; neighbours 6 B at 1.87–1.96 Å, 4 K at 3.02 Å
B ×2 at 0.4383 0.3056 0.1411; neighbours 5 B at 1.73–1.96 Å, 4 K at 2.77–3.03 Å
B ×2 at 0.4559 0.0080 0.2387; neighbours 5 B at 1.68–1.78 Å, 4 K at 3.16 Å
B ×2 at 0.4512 0.7096 0.2116; neighbours 4 B at 1.73–1.79 Å, 4 K at 2.75–3.12 Å
B ×2 at 0.4621 0.0077 0.2775; neighbours 5 B at 1.68–1.79 Å, 4 K at 3.12 Å
B ×2 at 0.4715 0.0076 0.3352; neighbours 5 B at 1.68–1.79 Å, 4 K at 3.14 Å
B ×2 at 0.4668 0.7085 0.3063; neighbours 5 B at 1.72–1.81 Å, 4 K at 3.05–3.12 Å
B ×2 at 0.4777 0.0076 0.3740; neighbours 5 B at 1.68–1.80 Å, 4 K at 3.14 Å
B ×2 at 0.4668 0.3068 0.3063; neighbours 5 B at 1.72–1.81 Å, 4 K at 3.05–3.12 Å
B ×2 at 0.4875 0.0076 0.4323; neighbours 5 B at 1.68–1.80 Å, 4 K at 3.14 Å
B ×2 at 0.4826 0.7078 0.4031; neighbours 5 B at 1.71–1.81 Å, 4 K at 3.12 Å
B ×2 at 0.4826 0.3074 0.4031; neighbours 5 B at 1.71–1.81 Å, 4 K at 3.12 Å
B ×2 at 0.4941 0.0078 0.4709; neighbours 5 B at 1.68–1.80 Å, 4 K at 3.14 Å
B ×2 at 0.5483 0.3060 0.7884; neighbours 4 B at 1.73–1.79 Å, 4 K at 2.75–3.12 Å
B ×2 at 0.5622 0.0074 0.8857; neighbours 5 B at 1.68–1.79 Å, 4 K at 3.07–3.16 Å
B ×2 at 0.9323 0.0074 0.9431; neighbours 4 B at 1.54–1.70 Å, 2 K at 2.82 Å
B ×2 at 0.7189 0.0108 0.0475; neighbours 4 B at 1.53–1.79 Å, 4 K at 3.10–3.14 Å
B ×2 at 0.7329 0.0084 0.1435; neighbours 5 B at 1.77–1.87 Å, 4 K at 2.73–3.06 Å
B ×2 at 0.7425 0.0081 0.2094; neighbours 5 B at 1.78–1.93 Å, 4 K at 2.71–3.20 Å
B ×2 at 0.7657 0.0076 0.3062; neighbours 5 B at 1.72–1.81 Å, 4 K at 3.05–3.12 Å
B ×2 at 0.7825 0.0076 0.4031; neighbours 5 B at 1.72–1.81 Å, 4 K at 3.12 Å
B ×2 at 0.7989 0.0078 0.5000; neighbours 5 B at 1.72–1.81 Å, 4 K at 3.12 Å
B ×2 at 0.8158 0.0080 0.5969; neighbours 5 B at 1.72–1.81 Å, 4 K at 3.12 Å
B ×2 at 0.8313 0.0079 0.6939; neighbours 5 B at 1.72–1.81 Å, 4 K at 3.05–3.12 Å
B ×2 at 0.8400 0.0076 0.7906; neighbours 5 B at 1.78–1.93 Å, 4 K at 2.71–3.20 Å
B ×2 at 0.8523 0.0074 0.8566; neighbours 5 B at 1.77–1.87 Å, 4 K at 2.73–3.09 Å
B ×2 at 0.6284 0.0131 0.9618; neighbours 4 B at 1.53–1.71 Å, 2 K at 2.76 Å
B ×1 at 0.5000 0.7081 0.5000; neighbours 5 B at 1.71–1.81 Å, 4 K at 3.11 Å
B ×1 at 0.5000 0.3076 0.5000; neighbours 5 B at 1.71–1.81 Å, 4 K at 3.11 Å
Volume 792.9 Å³ per formula unit, formation energy 535 kJ/mol

---

Be2CoN2F14
Space group P2_1/c (No. 14), 38 atoms in the conventional cell
Cell: a = 6.478 Å, b = 8.279 Å, c = 9.567 Å, β = 105.61 °
Be ×4 at 0.9885 0.1956 0.5576; neighbours 3 F at 1.42–1.60 Å
Co ×2 at 0.0000 0.0000 0.0000; neighbours 6 F at 1.68–1.98 Å
N ×4 at 0.6998 0.8598 0.3310; neighbours 3 F at 1.35 Å
F ×4 at 0.8635 0.0603 0.5748; neighbours 1 Be at 1.42 Å
F ×4 at 0.4521 0.3486 0.0971; neighbours 1 N at 1.35 Å
F ×4 at 0.2684 0.0015 0.0652; neighbours 1 Co at 1.68 Å
F ×4 at 0.6758 0.0110 0.2764; neighbours 1 N at 1.35 Å
F ×4 at 0.0126 0.2809 0.4202; neighbours 1 Be at 1.54 Å, 1 Co at 1.98 Å
F ×4 at 0.9758 0.1423 0.1458; neighbours 1 Be at 1.60 Å, 1 Co at 1.86 Å
F ×4 at 0.3789 0.2665 0.2881; neighbours 1 N at 1.36 Å
Volume 247.1 Å³ per formula unit, formation energy -2834 kJ/mol

---

LaCu4P2
Space group Pnnm (No. 58), 42 atoms in the conventional cell
Cell: a = 11.025 Å, b = 14.721 Å, c = 3.915 Å
La ×2 at 0.0000 0.5000 0.0000; neighbours 6 P at 2.98 Å, 10 Cu at 3.14–3.30 Å, 4 La at 3.92–4.24 Å
La ×4 at 0.1232 0.2272 0.0000; neighbours 7 P at 2.95–3.84 Å, 11 Cu at 3.12–3.42 Å, 3 La at 3.92–4.24 Å
Cu ×4 at 0.4014 0.5527 0.0000; neighbours 2 P at 2.40–2.42 Å, 8 Cu at 2.58–2.70 Å, 2 La at 3.24 Å
Cu ×4 at 0.2641 0.0356 0.0000; neighbours 3 P at 2.42–2.46 Å, 6 Cu at 2.59–2.69 Å, 3 La at 3.22–3.30 Å
Cu ×4 at 0.0690 0.9372 0.0000; neighbours 9 Cu at 2.39–2.74 Å, 2 P at 2.47 Å, 1 La at 3.22 Å
Cu ×4 at 0.5765 0.8313 0.0000; neighbours 4 P at 2.45–2.50 Å, 3 Cu at 2.63–2.82 Å, 5 La at 3.27–3.42 Å
Cu ×4 at 0.1706 0.7868 0.0000; neighbours 4 P at 2.35–2.59 Å, 5 Cu at 2.48–2.82 Å, 3 La at 3.13–3.25 Å
Cu ×4 at 0.7404 0.5870 0.0000; neighbours 3 P at 2.30–2.42 Å, 7 Cu at 2.58–2.81 Å, 2 La at 3.12 Å
P ×4 at 0.3642 0.8860 0.0000; neighbours 5 Cu at 2.42–2.59 Å, 4 La at 2.98–3.05 Å
P ×4 at 0.2075 0.6297 0.0000; neighbours 6 Cu at 2.35–2.50 Å, 3 La at 2.98–3.06 Å
P ×4 at 0.5595 0.6652 0.0000; neighbours 7 Cu at 2.30–2.47 Å, 3 La at 2.95–3.84 Å
Volume 105.9 Å³ per formula unit, formation energy -420 kJ/mol

---

MgSb4O8
Space group Cm (No. 8), 26 atoms in the conventional cell
Cell: a = 16.096 Å, b = 3.188 Å, c = 8.158 Å, β = 113.49 °
Mg ×2 at 0.8915 0.5000 0.9676; neighbours 6 O at 1.94–2.37 Å
Sb ×2 at 0.8921 0.5000 0.3314; neighbours 5 O at 2.12–2.27 Å
Sb ×2 at 0.0897 0.0000 0.7357; neighbours 3 O at 1.93–2.01 Å
Sb ×2 at 0.0664 0.0000 0.1743; neighbours 6 O at 1.92–2.12 Å
Sb ×2 at 0.2494 0.5000 0.5658; neighbours 5 O at 2.09–2.20 Å
O ×2 at 0.1556 0.0000 0.4181; neighbours 3 Sb at 1.93–2.20 Å
O ×2 at 0.9991 0.5000 0.2426; neighbours 3 Sb at 2.12 Å, 1 Mg at 2.22 Å
O ×2 at 0.1428 0.5000 0.6608; neighbours 3 Sb at 2.01–2.15 Å
O ×2 at 0.9819 0.0000 0.5163; neighbours 3 Sb at 1.93–2.27 Å
O ×2 at 0.8567 0.0000 0.1451; neighbours 2 Sb at 2.12 Å, 2 Mg at 2.37 Å
O ×2 at 0.9638 0.0000 0.9483; neighbours 1 Sb at 1.92 Å, 2 Mg at 2.02 Å
O ×2 at 0.2839 0.0000 0.7460; neighbours 1 Mg at 1.94 Å, 2 Sb at 2.09 Å
O ×2 at 0.1235 0.5000 0.1173; neighbours 2 Sb at 1.99 Å
Volume 192.0 Å³ per formula unit, formation energy -1975 kJ/mol

---

## KB5O8 polymorphs (±2 kcal/mol)

a) Pbca, 156.5 Å³ per formula unit, relative energy 0.0 kcal/mol
   K: 12 O at 2.89–3.49 Å
   B: 3 to 4 O at 1.34–1.47 Å
   O: 2 B at 1.34–1.47 Å, 1 to 2 K at 2.89–3.49 Å
b) Pbca, 187.0 Å³ per formula unit, relative energy 2.8 kcal/mol
   K: 8 O at 2.74–3.18 Å
   B: 3 to 4 O at 1.34–1.47 Å
   O: 2 B at 1.34–1.47 Å, 0 to 2 K at 2.74–3.18 Å
c) Pbca, 159.1 Å³ per formula unit, relative energy 59.5 kcal/mol
   K: 9 O at 2.63–3.30 Å
   B: 2 to 4 O at 1.23–1.49 Å
   O: 1 to 2 B at 1.23–1.49 Å, 0 to 2 K at 2.63–3.30 Å

---

## LiB polymorphs (±1.3 kJ/mol)

a) P6_3/mmc, 21.4 Å³ per formula unit, relative energy 0.0 kJ/mol
   Li: 6 B at 2.43 Å, 8 Li at 2.78–3.11 Å
   B: 2 B at 1.55 Å, 6 Li at 2.43 Å

b) Fd-3m, 14.0 Å³ per formula unit, relative energy 71.3 kJ/mol
   Li: 10 B at 2.09–2.41 Å, 4 Li at 2.09 Å
   B: 10 Li at 2.09–2.41 Å

c) Pnma, 26.9 Å³ per formula unit, relative energy 16.5 kJ/mol
   Li: 6 B at 2.20–2.52 Å, 4 Li at 3.04–3.07 Å
   B: 2 B at 1.56 Å, 6 Li at 2.20–2.52 Å

d) Imma, 26.9 Å³ per formula unit, relative energy 16.5 kJ/mol
   Li: 6 B at 2.20–2.52 Å, 4 Li at 3.05–3.07 Å
   B: 2 B at 1.56 Å, 6 Li at 2.20–2.52 Å

e) P6_3/mmc, 21.5 Å³ per formula unit, relative energy 1.5 kJ/mol
   Li: 3 B at 2.31 Å, 8 Li at 2.78–3.10 Å
   B: 2 B at 1.55 Å, 3 Li at 2.31 Å

---

## LiXBO3 (Cc), X = Mn, Fe, Co, Ni and Cu (±0.7 kcal/mol per atom)

LiMnBO3: a 5.180 Å; b 8.940 Å; c 10.277 Å; β 91.8 °; energy of formation -344 kcal/mol. LiFeBO3: a 5.143 Å; b 8.906 Å; c 10.033 Å; β 91.3 °; energy of formation -311 kcal/mol. LiCoBO3: a 5.112 Å; b 8.810 Å; c 10.038 Å; β 91.2 °; energy of formation -304 kcal/mol. LiNiBO3: a 5.234 Å; b 8.644 Å; c 9.756 Å; β 91.8 °; energy of formation -298 kcal/mol. LiCuBO3: a 5.207 Å; b 8.906 Å; c 9.341 Å; β 92.1 °; energy of formation -279 kcal/mol.

---

## Crystal structures (±3 kJ/mol per atom)

LiBSiO4
Space group I-4 (No. 82), 14 atoms in the conventional cell
Cell: a = 4.369 Å, c = 6.797 Å
Li ×2 at 0.5000 0.0000 0.7500; neighbours 4 O at 2.00 Å
Si ×2 at 0.0000 0.5000 0.7500; neighbours 4 O at 1.62 Å
B ×2 at 0.0000 0.0000 0.5000; neighbours 4 O at 1.47 Å
O ×8 at 0.1567 0.7719 0.6219; neighbours 1 B at 1.47 Å, 1 Si at 1.62 Å, 1 Li at 2.00 Å
Volume 64.9 Å³ per formula unit, formation energy -1972 kJ/mol
Same arrangement of atoms: LiMnPO4

Li3SnBSiO7
Space group P-1 (No. 2), 26 atoms in the conventional cell
Cell: a = 5.082 Å, b = 6.416 Å, c = 8.399 Å, α = 93.71 °, β = 96.31 °, γ = 94.09 °
Li ×2 at 0.7780 0.7240 0.9117; neighbours 3 O at 1.88–2.01 Å
Li ×2 at 0.2896 0.9316 0.7433; neighbours 4 O at 1.93–2.06 Å
Li ×2 at 0.3673 0.4853 0.7629; neighbours 4 O at 1.89–2.09 Å
Si ×2 at 0.7284 0.7369 0.5764; neighbours 4 O at 1.62–1.63 Å
Sn ×2 at 0.8127 0.2419 0.6719; neighbours 6 O at 2.00–2.10 Å
B ×2 at 0.6882 0.2405 0.9553; neighbours 3 O at 1.34–1.41 Å
O ×2 at 0.3922 0.7352 0.8985; neighbours 1 B at 1.34 Å, 3 Li at 1.89–1.96 Å
O ×2 at 0.9484 0.2671 0.9178; neighbours 1 B at 1.39 Å, 1 Li at 1.88 Å, 1 Sn at 2.10 Å
O ×2 at 0.5088 0.1966 0.8151; neighbours 1 B at 1.41 Å, 2 Li at 1.99–2.09 Å, 1 Sn at 2.07 Å
O ×2 at 0.9029 0.9383 0.6720; neighbours 1 Si at 1.63 Å, 1 Li at 1.99 Å, 1 Sn at 2.03 Å
O ×2 at 0.7357 0.5522 0.7005; neighbours 1 Si at 1.63 Å, 2 Li at 2.01 Å, 1 Sn at 2.06 Å
O ×2 at 0.4194 0.7915 0.5411; neighbours 1 Si at 1.63 Å, 1 Sn at 2.02 Å, 1 Li at 2.06 Å
O ×2 at 0.1513 0.3329 0.5874; neighbours 1 Si at 1.62 Å, 1 Li at 1.91 Å, 1 Sn at 2.00 Å
Volume 135.4 Å³ per formula unit, formation energy -3211 kJ/mol

Li2SnB2O6
Space group P-1 (No. 2), 22 atoms in the conventional cell
Cell: a = 5.047 Å, b = 6.854 Å, c = 7.893 Å, α = 70.01 °, β = 89.14 °, γ = 89.47 °
Li ×2 at 0.1817 0.9316 0.8902; neighbours 4 O at 1.86–2.04 Å
Li ×2 at 0.3648 0.7787 0.6012; neighbours 4 O at 1.85–2.07 Å
Sn ×2 at 0.1164 0.5850 0.2457; neighbours 6 O at 1.96–2.91 Å
B ×2 at 0.1417 0.1905 0.5377; neighbours 3 O at 1.31–1.42 Å
B ×2 at 0.3293 0.3336 0.8946; neighbours 3 O at 1.37–1.39 Å
O ×2 at 0.0996 0.7202 0.4273; neighbours 1 B at 1.42 Å, 2 Sn at 1.96–2.91 Å, 1 Li at 2.07 Å
O ×2 at 0.2358 0.5293 0.7947; neighbours 1 B at 1.39 Å, 1 Li at 1.97 Å, 1 Sn at 2.02 Å
O ×2 at 0.1276 0.1906 0.9438; neighbours 1 B at 1.38 Å, 2 Li at 1.98–2.02 Å, 1 Sn at 2.14 Å
O ×2 at 0.2766 0.3151 0.3815; neighbours 1 B at 1.41 Å, 1 Li at 1.91 Å, 1 Sn at 1.97 Å
O ×2 at 0.2407 0.0135 0.6429; neighbours 1 B at 1.31 Å, 2 Li at 1.85 Å
O ×2 at 0.4084 0.7144 0.0745; neighbours 1 B at 1.37 Å, 1 Sn at 1.98 Å, 1 Li at 2.04 Å
Volume 128.3 Å³ per formula unit, formation energy -2496 kJ/mol

---

## LiB3O5 polymorphs (±7 meV/atom)

a) Pnma, 66.8 Å³ per formula unit, energy above the lowest 14 meV/atom; a = 8.250 Å, b = 7.559 Å, c = 17.134 Å
   Li: 4 to 6 O at 1.85–2.38 Å
   B: 3 to 4 O at 1.35–1.59 Å
   O: 2 to 3 B at 1.35–1.59 Å, 0 to 2 Li at 1.85–2.38 Å

b) Pna2_1, 78.7 Å³ per formula unit, energy above the lowest 0 meV/atom; a = 8.314 Å, b = 7.311 Å, c = 5.182 Å
   Li: 4 O at 1.98–2.07 Å
   B: 3 to 4 O at 1.34–1.48 Å
   O: 2 B at 1.34–1.48 Å, 0 to 1 Li at 1.98–2.07 Å